## Crystal structures of Li5Co4O8 (calculated, from a machine-learned potential, ±11 kJ/mol)

1) P6_3mc, 133.4 Å³ per formula unit, relative energy 15.1 kJ/mol
   Li: 4 to 6 O at 1.77–2.33 Å
   Co: 6 O at 1.93–2.09 Å
   O: 3 to 4 Li at 1.77–2.33 Å, 3 Co at 1.93–2.09 Å

2) Cm, 133.8 Å³ per formula unit, relative energy 0.0 kJ/mol
   Li: 4 to 6 O at 1.84–2.41 Å
   Co: 6 O at 1.91–2.15 Å
   O: 3 to 4 Li at 1.84–2.41 Å, 3 Co at 1.91–2.15 Å

---

## Crystal structures of Li5CoMn2O8 (±10 kJ/mol)

1) Cm, 131.7 Å³ per formula unit, energy above the lowest 124.4 kJ/mol
   Li: 6 O at 1.90–2.43 Å
   Mn: 6 O at 1.73–2.12 Å, 2 Mn at 2.82 Å
   Co: 6 O at 1.83–2.06 Å
   O: 0 to 3 Mn at 1.73–2.12 Å, 0 to 2 Co at 1.83–2.06 Å, 3 to 5 Li at 1.90–2.43 Å
2) P2/m, 132.5 Å³ per formula unit, energy above the lowest 112.1 kJ/mol
   Li: 6 O at 1.86–2.40 Å
   Mn: 6 O at 1.86–1.94 Å
   Co: 6 O at 1.92 Å
   O: 1 to 2 Mn at 1.86–1.94 Å, 0 to 2 Co at 1.92 Å, 3 to 5 Li at 1.86–2.40 Å
3) P1, 128.6 Å³ per formula unit, energy above the lowest 0.0 kJ/mol
   Li: 6 O at 1.98–2.17 Å
   Mn: 6 O at 1.84–1.98 Å
   Co: 6 O at 1.90–1.95 Å
   O: 1 to 2 Mn at 1.84–1.98 Å, 0 to 1 Co at 1.90–1.95 Å, 3 to 4 Li at 1.98–2.17 Å

---

## Crystal structures of Li5Cu2Fe3O10 (±3 kcal/mol)

A) P-1, 174.8 Å³ per formula unit, relative energy 2.5 kcal/mol
   Li: 6 O at 1.98–2.34 Å
   Fe: 6 O at 1.91–2.13 Å
   Cu: 6 O at 1.93–2.13 Å
   O: 0 to 3 Fe at 1.91–2.13 Å, 2 to 4 Li at 1.98–2.34 Å, 1 to 2 Cu at 1.93–2.13 Å

B) P1, 173.0 Å³ per formula unit, relative energy 0.0 kcal/mol
   Li: 6 O at 1.94–2.32 Å
   Fe: 6 O at 1.82–2.21 Å
   Cu: 6 O at 1.95–2.26 Å
   O: 1 to 3 Fe at 1.82–2.21 Å, 1 to 2 Cu at 1.95–2.26 Å, 2 to 4 Li at 1.94–2.32 Å

C) P-1, 177.0 Å³ per formula unit, relative energy 11.8 kcal/mol
   Li: 6 O at 1.94–2.48 Å
   Fe: 6 O at 1.97–2.28 Å
   Cu: 6 O at 1.82–2.40 Å
   O: 1 to 2 Cu at 1.82–2.40 Å, 0 to 3 Fe at 1.97–2.28 Å, 2 to 4 Li at 1.94–2.48 Å

---

## Crystal structures of Li5CuF6 (±7 meV/atom)

1) C2/m, 103.1 Å³ per formula unit, energy above the lowest 0 meV/atom
   Li: 6 F at 1.91–2.10 Å
   Cu: 6 F at 2.15–2.21 Å
   F: 5 Li at 1.91–2.10 Å, 1 Cu at 2.15–2.21 Å
2) C2/m, 103.2 Å³ per formula unit, energy above the lowest 27 meV/atom
   Li: 6 F at 1.91–2.13 Å
   Cu: 6 F at 2.15–2.21 Å
   F: 5 Li at 1.91–2.13 Å, 1 Cu at 2.15–2.21 Å